## Polymorphs of Ba6MgTi2S10 (calculated, ±12 kJ/mol)

1) Cm, 539.0 Å³ per formula unit, relative energy 123.2 kJ/mol
   Ba: 6 to 8 S at 2.93–4.03 Å
   Mg: 3 S at 2.26–2.34 Å
   Ti: 4 S at 2.26–2.45 Å
   S: 0 to 1 Ti at 2.26–2.45 Å, 4 to 6 Ba at 2.93–4.03 Å, 0 to 1 Mg at 2.26–2.34 Å

2) P1, 516.5 Å³ per formula unit, relative energy 0.0 kJ/mol
   Ba: 8 to 9 S at 3.02–4.06 Å
   Mg: 4 S at 2.40–2.63 Å
   Ti: 4 S at 2.28–2.42 Å
   S: 0 to 1 Ti at 2.28–2.42 Å, 4 to 6 Ba at 3.02–4.06 Å, 0 to 1 Mg at 2.40–2.63 Å


## Crystal structures (±1.2 kcal/mol per atom)

Li6Ba4Ti19O44
Space group P1 (No. 1), 73 atoms in the conventional cell
Cell: a = 5.775 Å, b = 9.899 Å, c = 13.980 Å, α = 90.12 °, β = 90.19 °, γ = 90.16 °
Ba: neighbours 12 O at 2.69–3.19 Å
Li: neighbours 4 to 6 O at 1.92–2.29 Å
Ti: neighbours 6 O at 1.74–2.19 Å, 0 to 3 Ti at 2.82–2.90 Å
O: neighbours 2 to 3 Ti at 1.74–2.19 Å, 0 to 3 Li at 1.92–2.29 Å, 0 to 3 Ba at 2.69–3.19 Å
Volume 799.1 Å³ per formula unit, formation energy -5427 kcal/mol

NpSe3
Space group P1 (No. 1), 4 atoms in the conventional cell
Cell: a = 3.894 Å, b = 3.894 Å, c = 7.157 Å, α = 105.52 °, β = 105.69 °, γ = 90.01 °
Np ×1 at 0.0587 0.0593 0.1165
Se ×1 at 0.2288 0.7279 0.4589
Se ×1 at 0.7289 0.2278 0.4590
Se ×1 at 0.4836 0.4850 0.9656
Volume 100.4 Å³ per formula unit, formation energy -101 kcal/mol

ThHfO3
Space group Pm-3m (No. 221), 5 atoms in the conventional cell
Cell: a = 4.095 Å
Hf ×1 at 0.0000 0.0000 0.0000
Th ×1 at 0.5000 0.5000 0.5000
O ×3 at 0.0000 0.0000 0.5000
Volume 68.6 Å³ per formula unit, formation energy -334 kcal/mol
Same arrangement of atoms: CaZrO3, BaCeO3, NpHfO3, YbReO3

YB6
Space group Pm-3m (No. 221), 7 atoms in the conventional cell
Cell: a = 4.078 Å
Y ×1 at 0.5000 0.5000 0.5000
B ×6 at 0.3014 0.0000 0.0000
Volume 67.8 Å³ per formula unit, formation energy -67 kcal/mol
Same arrangement of atoms: TmB6, DyB6, EuB6, CaB6


## Crystal structure (±0.03 eV per atom)

BaTi7O14
Space group P-1 (No. 2), 88 atoms in the conventional cell
Cell: a = 7.198 Å, b = 7.377 Å, c = 20.260 Å, α = 99.14 °, β = 98.33 °, γ = 90.04 °
Ba ×2 at 0.8618 0.8594 0.3602; neighbours 12 O at 2.90–3.64 Å
Ba ×2 at 0.5923 0.5982 0.0975; neighbours 10 O at 2.73–3.30 Å
Ti ×2 at 0.7054 0.0092 0.0225; neighbours 6 O at 1.90–2.04 Å
Ti ×2 at 0.9558 0.6386 0.9510; neighbours 6 O at 1.93–2.09 Å, 1 Ti at 2.89 Å
Ti ×2 at 0.7436 0.0806 0.7611; neighbours 6 O at 1.88–2.04 Å, 1 Ti at 2.87 Å
Ti ×2 at 0.6159 0.9359 0.6219; neighbours 6 O at 1.93–2.07 Å, 1 Ti at 2.87 Å
Ti ×2 at 0.9036 0.2279 0.9086; neighbours 6 O at 1.91–2.01 Å, 1 Ti at 2.89 Å
Ti ×2 at 0.0014 0.7064 0.6889; neighbours 6 O at 1.94–2.08 Å, 1 Ti at 2.86 Å
Ti ×2 at 0.1470 0.8680 0.8299; neighbours 6 O at 1.87–2.05 Å
Ti ×2 at 0.4191 0.7094 0.7417; neighbours 6 O at 1.90–2.03 Å, 1 Ti at 2.90 Å
Ti ×2 at 0.5691 0.8559 0.8806; neighbours 6 O at 1.92–2.09 Å, 1 Ti at 2.90 Å
Ti ×2 at 0.2814 0.5786 0.5942; neighbours 6 O at 1.91–1.99 Å
Ti ×2 at 0.8305 0.4879 0.8083; neighbours 6 O at 1.87–2.03 Å
Ti ×2 at 0.6625 0.3500 0.6649; neighbours 6 O at 1.91–2.00 Å
Ti ×2 at 0.4603 0.8014 0.4810; neighbours 6 O at 1.89–2.05 Å
Ti ×2 at 0.8693 0.5824 0.5491; neighbours 6 O at 1.90–2.04 Å, 1 Ti at 2.86 Å
O ×2 at 0.7300 0.6485 0.8795; neighbours 3 Ti at 1.92–2.02 Å, 1 Ba at 3.08 Å
O ×2 at 0.8734 0.8036 0.0306; neighbours 3 Ti at 1.91–2.02 Å, 1 Ba at 3.11 Å
O ×2 at 0.7515 0.0491 0.9359; neighbours 3 Ti at 1.90–2.02 Å
O ×2 at 0.5990 0.8980 0.7868; neighbours 3 Ti at 1.88–2.01 Å
O ×2 at 0.9701 0.6730 0.7828; neighbours 3 Ti at 1.87–2.00 Å
O ×2 at 0.1148 0.8132 0.9222; neighbours 3 Ti at 1.93–2.02 Å
O ×2 at 0.6967 0.2756 0.8360; neighbours 3 Ti at 1.99–2.03 Å, 1 Ba at 2.73 Å
O ×2 at 0.8289 0.4209 0.9760; neighbours 3 Ti at 1.94–2.08 Å, 2 Ba at 3.17–3.30 Å
O ×2 at 0.8429 0.9195 0.6895; neighbours 3 Ti at 1.94–1.99 Å, 1 Ba at 3.06 Å
O ×2 at 0.9685 0.0524 0.8308; neighbours 3 Ti at 1.87–2.02 Å
O ×2 at 0.6817 0.7618 0.5424; neighbours 3 Ti at 1.90–2.01 Å
O ×2 at 0.3558 0.6787 0.8270; neighbours 3 Ti at 1.90–2.08 Å, 1 Ba at 2.74 Å
O ×2 at 0.5063 0.8257 0.9758; neighbours 3 Ti at 1.95–2.09 Å, 2 Ba at 3.19–3.27 Å
O ×2 at 0.9192 0.5941 0.4545; neighbours 3 Ti at 1.97–2.02 Å, 1 Ba at 2.93 Å
O ×2 at 0.0686 0.7492 0.5975; neighbours 3 Ti at 1.93–2.05 Å, 1 Ba at 2.90 Å
O ×2 at 0.2114 0.8869 0.7429; neighbours 3 Ti at 1.91–2.08 Å, 1 Ba at 3.01 Å
O ×2 at 0.3520 0.0245 0.8847; neighbours 3 Ti at 1.96–2.04 Å, 1 Ba at 2.77 Å
O ×2 at 0.6019 0.5196 0.7398; neighbours 3 Ti at 1.91–2.03 Å
O ×2 at 0.5977 0.0065 0.4513; neighbours 3 Ti at 1.90–2.07 Å, 1 Ba at 2.93 Å
O ×2 at 0.7335 0.1532 0.5941; neighbours 3 Ti at 1.98–2.01 Å, 1 Ba at 2.93 Å
O ×2 at 0.0270 0.4325 0.8763; neighbours 3 Ti at 1.92–2.09 Å, 1 Ba at 2.73 Å
O ×2 at 0.8736 0.2953 0.7331; neighbours 3 Ti at 1.97–2.04 Å, 1 Ba at 2.98 Å
O ×2 at 0.3143 0.6158 0.5054; neighbours 3 Ti at 1.89–2.04 Å
O ×2 at 0.4552 0.7586 0.6484; neighbours 3 Ti at 1.92–2.03 Å, 1 Ba at 3.64 Å
O ×2 at 0.8224 0.5181 0.6341; neighbours 3 Ti at 1.93–1.98 Å, 1 Ba at 3.60 Å
O ×2 at 0.5419 0.1406 0.6936; neighbours 3 Ti at 1.95–2.05 Å, 1 Ba at 2.95 Å
O ×2 at 0.5490 0.6274 0.4028; neighbours 3 Ti at 1.92–2.05 Å, 1 Ba at 3.13 Å
O ×2 at 0.2197 0.5413 0.6838; neighbours 3 Ti at 1.99–2.01 Å, 1 Ba at 2.98 Å
Volume 262.7 Å³ per formula unit, formation energy -72.62 eV per formula unit